Relaxed crystal structures (computed, from a machine-learned potential, ±0.05 eV/atom)

Mg6CuZn
Space group Amm2 (No. 38), 16 atoms in the conventional cell
Cell: a = 4.858 Å, b = 6.142 Å, c = 10.439 Å
Mg ×4 at 0.0000 0.2623 0.0942; neighbours 2 Cu at 2.92 Å, 8 Mg at 2.92–3.22 Å, 2 Zn at 2.92–3.13 Å
Mg ×2 at 0.0000 0.5000 0.8369; neighbours 10 Mg at 2.99–3.06 Å, 2 Zn at 3.07 Å
Mg ×4 at 0.5000 0.2423 0.9072; neighbours 2 Zn at 2.94 Å, 2 Cu at 2.97–3.09 Å, 8 Mg at 2.98–3.17 Å
Mg ×2 at 0.5000 0.5000 0.6625; neighbours 10 Mg at 3.00–3.05 Å, 2 Cu at 3.07 Å
Zn ×2 at 0.0000 0.5000 0.3367; neighbours 10 Mg at 2.92–3.13 Å, 2 Cu at 3.04 Å
Cu ×2 at 0.5000 0.5000 0.1613; neighbours 10 Mg at 2.92–3.09 Å, 2 Zn at 3.04 Å
Volume 155.8 Å³ per formula unit, formation energy 0.033 eV/atom

Mg14CuZn
Space group Amm2 (No. 38), 32 atoms in the conventional cell
Cell: a = 9.969 Å, b = 6.321 Å, c = 10.735 Å
Mg ×2 at 0.0000 0.5000 0.6642; neighbours 12 Mg at 3.07–3.27 Å
Mg ×2 at 0.0000 0.0000 0.6646; neighbours 12 Mg at 3.08–3.26 Å
Mg ×4 at 0.5000 0.2493 0.8988; neighbours 2 Cu at 2.87–3.36 Å, 2 Zn at 2.95–3.28 Å, 8 Mg at 3.00–3.17 Å
Mg ×4 at 0.0000 0.2493 0.9188; neighbours 12 Mg at 3.07–3.29 Å
Mg ×8 at 0.2749 0.2533 0.0892; neighbours 1 Zn at 2.88 Å, 1 Cu at 2.88 Å, 10 Mg at 3.04–3.29 Å
Mg ×4 at 0.2505 0.5000 0.8340; neighbours 11 Mg at 3.03–3.16 Å, 1 Zn at 3.07 Å
Mg ×4 at 0.2534 0.0000 0.8336; neighbours 1 Cu at 2.99 Å, 11 Mg at 3.00–3.18 Å
Zn ×2 at 0.5000 0.5000 0.6669; neighbours 10 Mg at 2.88–3.28 Å, 2 Cu at 3.16 Å
Cu ×2 at 0.5000 0.0000 0.6752; neighbours 10 Mg at 2.87–3.36 Å, 2 Zn at 3.16 Å
Volume 338.2 Å³ per formula unit, formation energy 0.019 eV/atom

Mg14ZrCu
Space group P-6m2 (No. 187), 16 atoms in the conventional cell
Cell: a = 6.323 Å, c = 9.974 Å
Mg ×3 at 0.0104 0.5052 0.0000; neighbours 10 Mg at 3.05–3.26 Å, 2 Zr at 3.16 Å
Mg ×3 at 0.9948 0.4974 0.5000; neighbours 10 Mg at 3.06–3.21 Å, 2 Cu at 3.16 Å
Mg ×6 at 0.1598 0.8402 0.2575; neighbours 1 Cu at 2.99 Å, 10 Mg at 3.03–3.29 Å, 1 Zr at 3.11 Å
Mg ×2 at 0.6667 0.3333 0.2407; neighbours 12 Mg at 3.05–3.17 Å
Zr ×1 at 0.0000 0.0000 0.0000; neighbours 12 Mg at 3.11–3.16 Å
Cu ×1 at 0.0000 0.0000 0.5000; neighbours 12 Mg at 2.99–3.16 Å
Volume 345.3 Å³ per formula unit, formation energy 0.035 eV/atom
Same arrangement of atoms: KMg14Y, LiBaMg14, Mg14CeCd, BaMg14Ti

MnCu3
Space group P6_3/mmc (No. 194), 8 atoms in the conventional cell
Cell: a = 5.219 Å, c = 4.272 Å
Mn ×2 at 0.3333 0.6667 0.7500; neighbours 12 Cu at 2.61–2.63 Å, 6 Mn at 3.69 Å
Cu ×6 at 0.6727 0.8363 0.2500; neighbours 8 Cu at 2.56–2.66 Å, 4 Mn at 2.61–2.63 Å
Volume 50.4 Å³ per formula unit, formation energy 0.013 eV/atom
Same arrangement of atoms: TiZn3, CePu3, LaSm3, MnCo3

Mn4Cu
Space group R-3m (No. 166), 15 atoms in the conventional cell
Cell: a = 2.588 Å, c = 31.906 Å
Mn ×6 at 0.0000 0.0000 0.5990; neighbours 12 Mn at 2.59–3.66 Å, 3 Cu at 2.63 Å
Mn ×6 at 0.6667 0.3333 0.5327; neighbours 18 Mn at 2.56–3.66 Å
Cu ×3 at 0.6667 0.3333 0.3333; neighbours 6 Cu at 2.59 Å, 6 Mn at 2.63 Å
Volume 61.7 Å³ per formula unit, formation energy 0.100 eV/atom
Same arrangement of atoms: Mn4Ga

CuMn3N
Space group Pm-3m (No. 221), 5 atoms in the conventional cell
Cell: a = 3.932 Å
Mn ×3 at 0.5000 0.0000 0.0000; neighbours 2 N at 1.97 Å, 4 Cu at 2.78 Å, 8 Mn at 2.78 Å
Cu ×1 at 0.5000 0.5000 0.5000; neighbours 12 Mn at 2.78 Å
N ×1 at 0.0000 0.0000 0.0000; neighbours 6 Mn at 1.97 Å
Volume 60.8 Å³ per formula unit, formation energy -0.210 eV/atom
Same arrangement of atoms: Mn3AuN, Cr3RhN, Ti3SnH, GaFe3N

CuMn2N2
Space group R-3m (No. 166), 15 atoms in the conventional cell
Cell: a = 3.447 Å, c = 17.953 Å
Mn ×6 at 0.0000 0.0000 0.7197; neighbours 4 N at 2.00–2.08 Å, 3 Mn at 2.76 Å
Cu ×3 at 0.6667 0.3333 0.8333; neighbours 2 N at 1.87 Å
N ×6 at 0.6667 0.3333 0.9373; neighbours 1 Cu at 1.87 Å, 4 Mn at 2.00–2.08 Å
Volume 61.6 Å³ per formula unit, formation energy -0.105 eV/atom

CuMn5N4
Space group P2_1/m (No. 11), 20 atoms in the conventional cell
Cell: a = 4.955 Å, b = 6.038 Å, c = 7.477 Å, β = 90.26 °
Mn ×4 at 0.7736 0.4932 0.8852; neighbours 3 N at 1.95–2.08 Å, 1 Mn at 2.82 Å
Mn ×4 at 0.7529 0.5230 0.5001; neighbours 4 N at 1.93–2.02 Å, 4 Mn at 2.46–2.74 Å
Mn ×2 at 0.2680 0.7500 0.7802; neighbours 4 N at 1.98–2.06 Å, 2 Mn at 2.67 Å
Cu ×2 at 0.3052 0.2500 0.8249; neighbours 3 N at 2.03–2.06 Å
N ×4 at 0.4972 0.9978 0.6983; neighbours 4 Mn at 1.93–1.98 Å, 1 Cu at 2.03 Å
N ×2 at 0.0026 0.7500 0.9916; neighbours 5 Mn at 2.06–2.08 Å, 1 Cu at 2.06 Å
N ×2 at 0.0297 0.7500 0.5581; neighbours 5 Mn at 1.99–2.03 Å
Volume 111.8 Å³ per formula unit, formation energy -0.112 eV/atom